Reactions of Li2O with oxides of the 5d metals (computed, machine-learned potential, ±0.2 eV)

| element | reaction | energy per formula unit of product (eV) |
| --- | --- | --- |
| Hf | HfO2 + 4 Li2O = Li8HfO6 | −0.75 |
| W | WO2 + 4 Li2O = Li8WO6 | 0.10 |
| Ir | IrO2 + 4 Li2O = Li8IrO6 | −0.45 |
| Pt | PtO2 + 4 Li2O = Li8PtO6 | −1.20 |


Reactions of LiF with fluorides of the 3d metals (±0.09 eV)

element	reaction	energy per formula unit of product (eV)	change in volume (%)
Mn	3 MnF2 + 2 LiF -> Li2Mn3F8	0.31	1.4
Fe	3 FeF2 + 2 LiF -> Li2Fe3F8	0.38	2.4
Cu	3 CuF2 + 2 LiF -> Li2Cu3F8	0.57	10.7